# Relaxed crystal structures (computed, ±0.07 eV per atom)

ThFe4Ni
Space group P-6m2 (No. 187), 6 atoms in the conventional cell
Cell: a = 5.049 Å, c = 4.085 Å
Th ×1 at 0.3333 0.6667 0.5000; neighbours 15 Fe at 2.92–3.25 Å, 3 Ni at 2.92 Å, 8 Th at 4.08–5.05 Å
Fe ×3 at 0.3319 0.1659 0.0000; neighbours 6 Fe at 2.51–2.54 Å, 2 Ni at 2.51 Å, 4 Th at 3.25 Å
Fe ×1 at 0.0000 0.0000 0.5000; neighbours 6 Fe at 2.51 Å, 3 Th at 2.92 Å, 3 Ni at 2.92 Å
Ni ×1 at 0.6667 0.3333 0.5000; neighbours 9 Fe at 2.51–2.92 Å, 3 Th at 2.92 Å
Volume 90.2 Å³ per formula unit, formation energy -0.44 eV per formula unit

BaCaZr4O12
Space group Amm2 (No. 38), 36 atoms in the conventional cell
Cell: a = 8.428 Å, b = 8.578 Å, c = 7.785 Å
Ba ×2 at 0.5000 0.0000 0.5441; neighbours 10 O at 2.65–2.96 Å
Ca ×2 at 0.0000 0.0000 0.9536; neighbours 6 O at 2.32–2.49 Å
Zr ×8 at 0.7706 0.2243 0.2491; neighbours 6 O at 2.01–2.39 Å
O ×8 at 0.7229 0.7852 0.5017; neighbours 2 Zr at 2.01–2.04 Å, 1 Ba at 2.65 Å
O ×4 at 0.8124 0.0000 0.1911; neighbours 2 Zr at 2.01 Å, 1 Ca at 2.43 Å
O ×4 at 0.7470 0.0000 0.7886; neighbours 2 Zr at 2.39 Å, 1 Ca at 2.49 Å, 1 Ba at 2.82 Å
O ×4 at 0.0000 0.7882 0.7689; neighbours 2 Zr at 2.02 Å, 1 Ca at 2.32 Å
O ×4 at 0.5000 0.2217 0.2527; neighbours 2 Zr at 2.28 Å, 2 Ba at 2.89–2.96 Å
Volume 281.4 Å³ per formula unit, formation energy -52.18 eV per formula unit

---

# Relaxed crystal structure (±0.04 eV per atom)

MnUO4
Space group Cmmm (No. 65), 12 atoms in the conventional cell
Cell: a = 6.634 Å, b = 6.730 Å, c = 3.486 Å
U ×2 at 0.5000 0.5000 0.5000; neighbours 6 O at 1.94–2.16 Å
Mn ×2 at 0.5000 0.0000 0.0000; neighbours 6 O at 2.08–2.22 Å
O ×4 at 0.5000 0.3094 0.0000; neighbours 1 Mn at 2.08 Å, 2 U at 2.16 Å
O ×4 at 0.2930 0.0000 0.5000; neighbours 1 U at 1.94 Å, 2 Mn at 2.22 Å
Volume 77.8 Å³ per formula unit, formation energy -17.60 eV per formula unit